# Polymorphs of LuZr3F15 (calculated, ±3 kcal/mol)

A) P-1, 242.8 Å³ per formula unit, relative energy 0.0 kcal/mol; a = 8.001 Å, b = 8.003 Å, c = 16.013 Å, α = 100.1 °, β = 100.1 °, γ = 100.1 °
   Lu: 8 F at 2.18–2.28 Å
   Zr: 6 to 8 F at 1.98–2.24 Å
   F: 1 to 2 Zr at 1.98–2.24 Å, 0 to 1 Lu at 2.18–2.28 Å

B) C2/c, 242.9 Å³ per formula unit, relative energy 0.5 kcal/mol; a = 10.283 Å, b = 12.273 Å, c = 8.005 Å, β = 105.9 °
   Lu: 8 F at 2.18–2.26 Å
   Zr: 6 to 8 F at 1.98–2.24 Å
   F: 1 to 2 Zr at 1.98–2.24 Å, 0 to 1 Lu at 2.18–2.26 Å